Lowest-energy products of mixtures of solids, 0 K (computed, from a machine-learned potential)

MgO + Tl2O: no products of lower energy found
2 CuTe + Ru ⟶ 2 Cu + RuTe2   -18 ± 4 kcal/mol
2 Ag2S + Hf ⟶ 4 Ag + HfS2   -109 ± 6 kcal/mol

Bond lengths by coordination number

bond      neighbours  average length, median (Å)  average length, middle 80% (Å)  crystals  example
Mg(II)–O  6           2.08                        2.04–2.16                       309       MgAl2O4
Ca(II)–O  6           2.36                        2.25–2.46                       131       CaCdO2
Sr(II)–O  6           2.49                        2.28–2.61                       45        SrZr4P6O24
Ba(II)–O  6           2.69                        2.62–2.76                       29        Ba3Sr4O7

bond,neighbours,"average length, median (Å)","average length, middle 80% (Å)",crystals,example
Mg–O,8,2.30,2.25–2.38,55,MgCr2Si3O12
Ca–O,8,2.47,2.42–2.54,702,SrCa3Mn4O11
Sr–O,8,2.63,2.56–2.73,484,Sr5B3BrO9
Ba–O,8,2.80,2.72–2.86,335,BaBi4Cl2O6

bond,neighbours,"average length, median (Å)","average length, middle 80% (Å)",crystals,example
Mg(II)–O,8,2.28,2.23–2.36,6,Mg3Ga2Si3O12
Ca(II)–O,8,2.50,2.43–2.55,55,Ca19Mg2P14O56
Sr(II)–O,8,2.64,2.56–2.74,37,SrGd2O4
Ba(II)–O,8,2.81,2.70–2.88,43,Ba2Si3O8

Lowest-energy products of mixtures of solids, 0 K

3 MgO + 2 Tm -> 3 Mg + Tm2O3   -21 ± 4 kcal/mol
PF5 + Pd: no products of lower energy found
Cs2Se + Ni: no products of lower energy found

Reaction energies between solids at 0 K

6 MgO + 5 TeO2 = Mg6Te5O16   −50 ± 19 kcal/mol
Nb2O5 + 2 HgO = Hg2Nb2O7   −7 ± 4 kcal/mol
2 NaCl + 3 MnCl2 = Na2Mn3Cl8   −1 ± 2 kcal/mol
3 K2Se + Al2Se3 = 2 K3AlSe3   −64 ± 10 kcal/mol
FeS + 2 Dy2S3 = Dy4FeS7   7 ± 6 kcal/mol
As2O5 + 3 MgO = Mg3As2O8   −64 ± 5 kcal/mol

3 MgO + La2Te3 → 3 MgTe + La2O3   2.89 ± 0.3 eV
2 AlI3 + Lu2S3 → Al2S3 + 2 LuI3   -0.21 ± 0.3 eV

Crystal structure (±0.03 eV per atom)

MgO
Space group R-3m (No. 166), 48 atoms in the conventional cell
Cell: a = 2.947 Å, c = 58.976 Å
Mg ×6 at 0.0000 0.0000 0.3757
Mg ×6 at 0.3333 0.6667 0.4590
Mg ×6 at 0.3333 0.6667 0.5820
Mg ×3 at 0.0000 0.0000 0.5000
Mg ×3 at 0.3333 0.6667 0.6667
O ×6 at 0.6667 0.3333 0.4795
O ×6 at 0.0000 0.0000 0.4385
O ×6 at 0.6667 0.3333 0.6462
O ×6 at 0.6667 0.3333 0.6025
Volume 18.5 Å³ per formula unit, formation energy -6.12 eV per formula unit

Lowest-energy products of mixtures of solids, 0 K

3 MgO + 2 Lu → 3 Mg + Lu2O3   -1.10 ± 0.16 eV
IrO2 + 2 Be → Ir + 2 BeO   -10.07 ± 0.1 eV
Bi2Se3 + Yb2Se3: no products of lower energy found
ZrBr4 + CeBr3: no products of lower energy found

Crystal structures (±0.03 eV/atom)

### MgTa4O12
Space group Imm2 (No. 44), 34 atoms in the conventional cell
Cell: a = 7.406 Å, b = 7.809 Å, c = 7.540 Å
Mg ×2 at 0.0000 0.0000 0.9300; neighbours 6 O at 2.11–2.20 Å
Ta ×8 at 0.2477 0.2336 0.2440; neighbours 6 O at 1.88–2.13 Å
O ×4 at 0.5000 0.2359 0.8089; neighbours 2 Ta at 1.91 Å
O ×4 at 0.2784 0.0000 0.3100; neighbours 2 Ta at 1.90 Å
O ×8 at 0.3046 0.3174 0.5064; neighbours 2 Ta at 1.88–2.13 Å, 1 Mg at 2.11 Å
O ×4 at 0.2759 0.0000 0.6993; neighbours 2 Ta at 2.11 Å
O ×4 at 0.5000 0.3087 0.2160; neighbours 2 Ta at 1.97 Å, 1 Mg at 2.20 Å
Volume 218.0 Å³ per formula unit, formation energy -2.712 eV/atom

### Mg2TiTaO6
Space group P2_1/m (No. 11), 20 atoms in the conventional cell
Cell: a = 5.186 Å, b = 7.489 Å, c = 5.375 Å, β = 90.52 °
Mg ×2 at 0.9997 0.7500 0.9583; neighbours 4 O at 2.03–2.24 Å
Mg ×2 at 0.5107 0.7500 0.4390; neighbours 6 O at 2.06–2.55 Å
Ta ×2 at 0.0000 0.0000 0.5000; neighbours 6 O at 1.95–2.03 Å
Ti ×2 at 0.5000 0.0000 0.0000; neighbours 6 O at 2.01–2.07 Å
O ×4 at 0.1661 0.4312 0.8129; neighbours 1 Ta at 1.95 Å, 2 Mg at 2.03–2.55 Å, 1 Ti at 2.06 Å
O ×4 at 0.6866 0.5690 0.6739; neighbours 1 Ta at 1.95 Å, 1 Mg at 2.06 Å, 1 Ti at 2.07 Å
O ×2 at 0.8638 0.2500 0.4360; neighbours 2 Ta at 2.03 Å, 2 Mg at 2.06–2.24 Å
O ×2 at 0.3766 0.7500 0.0662; neighbours 2 Ti at 2.01 Å, 2 Mg at 2.03–2.12 Å
Volume 104.4 Å³ per formula unit, formation energy -3.060 eV/atom

### Mg2TaVO6
Space group P2_1/m (No. 11), 20 atoms in the conventional cell
Cell: a = 5.129 Å, b = 7.486 Å, c = 5.329 Å, β = 90.68 °
Mg ×2 at 0.5046 0.2500 0.0391; neighbours 4 O at 2.00–2.22 Å
Mg ×2 at 0.0174 0.2500 0.5688; neighbours 6 O at 2.08–2.45 Å
Ta ×2 at 0.5000 0.0000 0.5000; neighbours 6 O at 1.95–2.02 Å
V ×2 at 0.0000 0.0000 0.0000; neighbours 6 O at 1.99–2.05 Å
O ×4 at 0.6704 0.5686 0.1901; neighbours 1 Ta at 1.95 Å, 2 Mg at 2.03–2.45 Å, 1 V at 2.05 Å
O ×4 at 0.1810 0.4320 0.3192; neighbours 1 Ta at 1.96 Å, 1 V at 1.99 Å, 1 Mg at 2.09 Å
O ×2 at 0.3651 0.7500 0.5625; neighbours 2 Ta at 2.02 Å, 2 Mg at 2.08–2.22 Å
O ×2 at 0.8779 0.2500 0.9343; neighbours 2 Mg at 2.00–2.08 Å, 2 V at 2.00 Å
Volume 102.3 Å³ per formula unit, formation energy -2.926 eV/atom

### Mg2Ta2VO8
Space group C2/c (No. 15), 52 atoms in the conventional cell
Cell: a = 18.916 Å, b = 5.928 Å, c = 5.146 Å, β = 90.16 °
Mg ×8 at 0.2726 0.1414 0.7458; neighbours 6 O at 1.95–2.40 Å
Ta ×8 at 0.1165 0.1616 0.7514; neighbours 6 O at 1.83–2.30 Å
V ×4 at 0.5000 0.1406 0.7500; neighbours 6 O at 2.11–2.17 Å
O ×8 at 0.0709 0.1093 0.4166; neighbours 2 Ta at 1.95–2.01 Å, 1 V at 2.17 Å
O ×8 at 0.0601 0.3728 0.9057; neighbours 1 Ta at 1.83 Å, 2 V at 2.11 Å
O ×8 at 0.1862 0.0996 0.0451; neighbours 3 Mg at 2.03–2.40 Å, 2 Ta at 2.04–2.30 Å
O ×8 at 0.1916 0.6435 0.1178; neighbours 3 Mg at 1.95–2.10 Å, 1 Ta at 1.96 Å
Volume 144.2 Å³ per formula unit, formation energy -2.987 eV/atom

### Mg2Ta2WO8
Space group P1 (No. 1), 26 atoms in the conventional cell
Cell: a = 5.135 Å, b = 5.926 Å, c = 9.719 Å, α = 105.48 °, β = 90.92 °, γ = 90.45 °
Mg ×1 at 0.2426 0.1316 0.5630; neighbours 5 O at 1.92–2.42 Å
Mg ×1 at 0.2431 0.5803 0.4563; neighbours 6 O at 1.98–2.35 Å
Mg ×1 at 0.7378 0.8671 0.4561; neighbours 6 O at 1.99–2.29 Å
Mg ×1 at 0.7250 0.3961 0.5428; neighbours 6 O at 1.96–2.40 Å
Ta ×1 at 0.2205 0.9785 0.2412; neighbours 6 O at 1.88–2.11 Å
Ta ×1 at 0.2317 0.7410 0.7643; neighbours 6 O at 1.94–2.12 Å, 1 Ta at 2.69 Å
Ta ×1 at 0.7957 0.9908 0.7648; neighbours 6 O at 1.97–2.22 Å, 1 Ta at 2.69 Å
Ta ×1 at 0.7317 0.2939 0.2195; neighbours 6 O at 1.90–2.31 Å
W ×1 at 0.3110 0.3872 0.9976; neighbours 6 O at 2.03–2.11 Å, 1 W at 2.48 Å
W ×1 at 0.7229 0.6140 0.0067; neighbours 6 O at 2.01–2.24 Å, 1 W at 2.48 Å
O ×1 at 0.8858 0.9583 0.1350; neighbours 2 Ta at 1.98–2.10 Å, 1 W at 2.24 Å
O ×1 at 0.5979 0.8061 0.8701; neighbours 2 Ta at 1.97–2.11 Å, 1 W at 2.06 Å
O ×1 at 0.1436 0.0854 0.8680; neighbours 2 Ta at 2.03–2.08 Å, 1 W at 2.06 Å
O ×1 at 0.4005 0.1766 0.1259; neighbours 2 Ta at 1.95–2.05 Å, 1 W at 2.04 Å
O ×1 at 0.3944 0.7221 0.1241; neighbours 1 Ta at 1.88 Å, 2 W at 2.06 Å
O ×1 at 0.0781 0.5728 0.8897; neighbours 1 Ta at 1.94 Å, 2 W at 2.08–2.15 Å
O ×1 at 0.6368 0.2917 0.8813; neighbours 2 W at 2.01–2.03 Å, 1 Ta at 2.03 Å
O ×1 at 0.9654 0.4409 0.1162; neighbours 1 Ta at 1.92 Å, 2 W at 2.07–2.11 Å
O ×1 at 0.5382 0.0976 0.3671; neighbours 2 Ta at 2.03–2.31 Å, 3 Mg at 2.07–2.42 Å
O ×1 at 0.9372 0.6896 0.6111; neighbours 3 Mg at 2.00–2.29 Å, 2 Ta at 2.07–2.14 Å
O ×1 at 0.6024 0.5452 0.3673; neighbours 1 Ta at 1.90 Å, 3 Mg at 1.99–2.21 Å
O ×1 at 0.8767 0.1439 0.6124; neighbours 3 Mg at 1.94–2.03 Å, 1 Ta at 1.98 Å
O ×1 at 0.3715 0.4485 0.6172; neighbours 3 Mg at 1.92–2.03 Å, 1 Ta at 2.07 Å
O ×1 at 0.1047 0.8385 0.3832; neighbours 1 Ta at 1.89 Å, 3 Mg at 1.98–2.21 Å
O ×1 at 0.0388 0.2873 0.3565; neighbours 2 Mg at 2.02–2.40 Å, 2 Ta at 2.05–2.11 Å
O ×1 at 0.4423 0.8948 0.6254; neighbours 3 Mg at 1.96–2.35 Å, 2 Ta at 2.12–2.22 Å
Volume 142.5 Å³ per formula unit, formation energy -2.707 eV/atom

### Mg2TaWO6
Space group P2_1/c (No. 14), 20 atoms in the conventional cell
Cell: a = 5.245 Å, b = 5.379 Å, c = 9.232 Å, β = 124.45 °
Mg ×4 at 0.7584 0.9614 0.7647; neighbours 5 O at 2.03–2.45 Å
Ta ×2 at 0.5000 0.0000 0.0000; neighbours 6 O at 1.95–2.02 Å
W ×2 at 0.0000 0.0000 0.5000; neighbours 6 O at 2.06–2.13 Å
O ×4 at 0.8730 0.6666 0.5507; neighbours 1 Ta at 1.95 Å, 2 Mg at 2.03–2.45 Å, 1 W at 2.06 Å
O ×4 at 0.2531 0.8119 0.4172; neighbours 1 Ta at 1.99 Å, 1 Mg at 2.05 Å, 1 W at 2.13 Å
O ×4 at 0.6155 0.5891 0.7423; neighbours 1 Ta at 2.02 Å, 2 Mg at 2.04–2.11 Å, 1 W at 2.13 Å
Volume 107.4 Å³ per formula unit, formation energy -2.571 eV/atom

### MgZn2Ta2O8
Space group C2/c (No. 15), 52 atoms in the conventional cell
Cell: a = 18.970 Å, b = 5.855 Å, c = 5.193 Å, β = 90.11 °
Mg ×4 at 0.5000 0.1464 0.7500; neighbours 6 O at 2.08–2.11 Å
Ta ×8 at 0.8856 0.1609 0.7609; neighbours 6 O at 1.83–2.22 Å
Zn ×8 at 0.7198 0.1554 0.7365; neighbours 4 O at 1.95–2.10 Å
O ×8 at 0.6793 0.4004 0.9416; neighbours 1 Zn at 1.95 Å, 2 Ta at 2.01–2.22 Å
O ×8 at 0.5687 0.3843 0.5754; neighbours 2 Ta at 1.97–2.02 Å, 1 Mg at 2.11 Å
O ×8 at 0.8072 0.3547 0.6337; neighbours 3 Zn at 1.95–2.10 Å, 1 Ta at 1.98 Å
O ×8 at 0.5585 0.8770 0.5888; neighbours 1 Ta at 1.83 Å, 2 Mg at 2.08–2.10 Å
Volume 144.2 Å³ per formula unit, formation energy -2.742 eV/atom

### MgTb2TiO6
Space group P2_1/c (No. 14), 20 atoms in the conventional cell
Cell: a = 5.306 Å, b = 5.577 Å, c = 9.262 Å, β = 124.70 °
Tb ×4 at 0.7324 0.0639 0.7486; neighbours 9 O at 2.25–3.19 Å
Mg ×2 at 0.5000 0.5000 0.5000; neighbours 6 O at 2.05–2.07 Å
Ti ×2 at 0.0000 0.5000 0.0000; neighbours 6 O at 1.95–1.97 Å
O ×4 at 0.8629 0.4614 0.7562; neighbours 1 Ti at 1.95 Å, 1 Mg at 2.05 Å, 3 Tb at 2.25–3.19 Å
O ×4 at 0.7550 0.7945 0.9420; neighbours 1 Ti at 1.97 Å, 1 Mg at 2.06 Å, 3 Tb at 2.29–2.71 Å
O ×4 at 0.6494 0.3101 0.9472; neighbours 1 Ti at 1.95 Å, 1 Mg at 2.07 Å, 3 Tb at 2.28–2.66 Å
Volume 112.7 Å³ per formula unit, formation energy -3.616 eV/atom